Crystal structures (calculated, from a machine-learned potential, ±0.03 eV per atom)

### Li4MnV3O8
Space group Pm (No. 6), 16 atoms in the conventional cell
Cell: a = 5.920 Å, b = 4.125 Å, c = 6.816 Å, β = 90.06 °
Li ×1 at 0.0753 0.0000 0.6139
Li ×1 at 0.4091 0.5000 0.1215
Li ×1 at 0.5788 0.0000 0.8887
Li ×1 at 0.9285 0.5000 0.3736
Mn ×1 at 0.9146 0.5000 0.8693
V ×1 at 0.0870 0.0000 0.1303
V ×1 at 0.4099 0.5000 0.6320
V ×1 at 0.5873 0.0000 0.3713
O ×1 at 0.0872 0.5000 0.1294
O ×1 at 0.1140 0.5000 0.6151
O ×1 at 0.4135 0.0000 0.1399
O ×1 at 0.4255 0.0000 0.6128
O ×1 at 0.5765 0.5000 0.3969
O ×1 at 0.5603 0.5000 0.8541
O ×1 at 0.9065 0.0000 0.3628
O ×1 at 0.9259 0.0000 0.8884
Volume 166.4 Å³ per formula unit, formation energy −37.97 eV per formula unit

---

### Li4MnV3O8
Space group P-1 (No. 2), 16 atoms in the conventional cell
Cell: a = 5.779 Å, b = 5.818 Å, c = 5.867 Å, α = 119.31 °, β = 119.14 °, γ = 90.50 °
Li ×1 at 0.5000 0.0000 0.0000
Li ×1 at 0.0000 0.0000 0.0000
Li ×1 at 0.0000 0.0000 0.5000
Li ×1 at 0.5000 0.0000 0.5000
Mn ×1 at 0.5000 0.5000 0.5000
V ×1 at 0.0000 0.5000 0.5000
V ×1 at 0.0000 0.5000 0.0000
V ×1 at 0.5000 0.5000 0.0000
O ×2 at 0.2694 0.2751 0.5195
O ×2 at 0.7492 0.2755 0.5123
O ×2 at 0.2399 0.2584 0.9842
O ×2 at 0.7626 0.2711 0.0230
Volume 142.1 Å³ per formula unit, formation energy −38.88 eV per formula unit